Crystal structure (calculated, ±0.7 kcal/mol per atom)

### Ti2N2O
Space group P1 (No. 1), 40 atoms in the conventional cell
Cell: a = 7.803 Å, b = 8.000 Å, c = 8.121 Å, α = 78.10 °, β = 66.18 °, γ = 63.94 °
Ti ×1 at 0.2715 0.9981 0.4814; neighbours 5 N at 1.94–2.20 Å, 1 O at 2.19 Å, 3 Ti at 2.76–2.88 Å
Ti ×1 at 0.0002 0.9877 0.9765; neighbours 2 O at 1.85–1.95 Å, 4 N at 1.99–2.20 Å
Ti ×1 at 0.5736 0.4746 0.4026; neighbours 4 N at 1.96–2.12 Å, 2 O at 2.12–2.23 Å, 1 Ti at 2.90 Å
Ti ×1 at 0.5664 0.0524 0.0497; neighbours 6 N at 1.97–2.67 Å, 1 O at 2.13 Å, 2 Ti at 2.75–2.83 Å
Ti ×1 at 0.3447 0.3214 0.3189; neighbours 5 N at 1.97–2.21 Å, 1 O at 2.45 Å, 3 Ti at 2.83–2.90 Å
Ti ×1 at 0.0371 0.7408 0.7224; neighbours 7 N at 1.90–2.68 Å, 1 Ti at 2.89 Å
Ti ×1 at 0.1839 0.7519 0.3294; neighbours 4 N at 1.89–2.18 Å, 2 O at 2.06–2.28 Å
Ti ×1 at 0.3334 0.2176 0.7936; neighbours 3 O at 1.90–2.15 Å, 4 N at 1.96–2.76 Å, 1 Ti at 2.86 Å
Ti ×1 at 0.7105 0.4647 0.0041; neighbours 2 O at 1.89–2.05 Å, 4 N at 1.98–2.50 Å
Ti ×1 at 0.1414 0.5448 0.0315; neighbours 4 N at 1.87–2.32 Å, 2 O at 1.93–2.57 Å, 2 Ti at 2.86–2.89 Å
Ti ×1 at 0.7600 0.7910 0.2655; neighbours 4 N at 1.92–2.10 Å, 2 O at 2.13–2.17 Å, 3 Ti at 2.67–2.86 Å
Ti ×1 at 0.8186 0.2179 0.7038; neighbours 3 N at 1.83–2.41 Å, 3 O at 1.97–2.10 Å
Ti ×1 at 0.9155 0.5490 0.5474; neighbours 4 N at 1.98–2.10 Å, 2 O at 2.04–2.13 Å
Ti ×1 at 0.0656 0.2000 0.2320; neighbours 3 N at 1.86–2.21 Å, 4 O at 2.00–2.62 Å, 1 Ti at 2.88 Å
Ti ×1 at 0.4550 0.7174 0.6937; neighbours 3 N at 1.90–2.05 Å, 2 O at 1.92–1.98 Å, 1 Ti at 2.76 Å
Ti ×1 at 0.6773 0.0472 0.4821; neighbours 4 O at 2.00–2.31 Å, 3 N at 2.10–2.16 Å, 2 Ti at 2.67–2.86 Å
N ×1 at 0.4330 0.3084 0.5314; neighbours 4 Ti at 1.96–2.10 Å
N ×1 at 0.7453 0.2092 0.9806; neighbours 4 Ti at 1.98–2.11 Å
N ×1 at 0.3074 0.2859 0.0738; neighbours 5 Ti at 1.95–2.36 Å
N ×1 at 0.9092 0.8022 0.5495; neighbours 4 Ti at 1.90–2.16 Å
N ×1 at 0.6712 0.7783 0.0576; neighbours 1 N at 1.41 Å, 3 Ti at 1.97–2.50 Å
N ×1 at 0.9655 0.4920 0.7871; neighbours 1 N at 1.36 Å, 4 Ti at 2.06–2.76 Å
N ×1 at 0.2529 0.9617 0.2614; neighbours 4 Ti at 1.86–2.67 Å
N ×1 at 0.0965 0.2748 0.4628; neighbours 5 Ti at 1.97–2.41 Å
N ×1 at 0.5362 0.0465 0.3107; neighbours 5 Ti at 2.00–2.12 Å
N ×1 at 0.2454 0.7265 0.9217; neighbours 4 Ti at 1.87–2.68 Å
N ×1 at 0.1286 0.4738 0.8227; neighbours 1 N at 1.36 Å, 3 Ti at 1.95–2.04 Å
N ×1 at 0.8607 0.7953 0.9921; neighbours 1 N at 1.41 Å, 5 Ti at 2.03–2.32 Å
N ×1 at 0.3119 0.7047 0.5368; neighbours 5 Ti at 1.99–2.20 Å
N ×1 at 0.0384 0.0034 0.7114; neighbours 4 Ti at 1.83–2.09 Å
N ×1 at 0.4504 0.5315 0.2177; neighbours 4 Ti at 1.97–2.07 Å
N ×1 at 0.6891 0.6233 0.4597; neighbours 4 Ti at 1.92–2.02 Å
O ×1 at 0.6694 0.5015 0.7635; neighbours 4 Ti at 1.98–2.13 Å
O ×1 at 0.9225 0.9564 0.2382; neighbours 5 Ti at 1.95–2.62 Å
O ×1 at 0.8044 0.2254 0.4526; neighbours 4 Ti at 2.00–2.12 Å
O ×1 at 0.1446 0.1228 0.9695; neighbours 3 Ti at 1.85–2.11 Å
O ×1 at 0.8559 0.4225 0.1577; neighbours 4 Ti at 1.89–2.57 Å
O ×1 at 0.4350 0.9693 0.6565; neighbours 4 Ti at 1.92–2.19 Å
O ×1 at 0.0557 0.5991 0.2801; neighbours 5 Ti at 1.93–2.45 Å
O ×1 at 0.6160 0.1092 0.7703; neighbours 4 Ti at 1.92–2.31 Å
Volume 52.1 Å³ per formula unit, formation energy −199 kcal/mol